## Crystal structure (computed, ±3 kJ/mol per atom)

### Li3Mn2Fe2O8
Space group P-1 (No. 2), 15 atoms in the conventional cell
Cell: a = 5.759 Å, b = 5.796 Å, c = 5.820 Å, α = 119.37 °, β = 119.02 °, γ = 90.09 °
Li ×1 at 0.5000 0.5000 0.5000
Li ×1 at 0.5000 0.0000 0.0000
Li ×1 at 0.5000 0.5000 0.0000
Mn ×1 at 0.0000 0.5000 0.0000
Mn ×1 at 0.0000 0.0000 0.5000
Fe ×1 at 0.5000 0.0000 0.5000
Fe ×1 at 0.0000 0.0000 0.0000
O ×2 at 0.2405 0.7513 0.0255
O ×2 at 0.2488 0.7828 0.5135
O ×2 at 0.7675 0.7803 0.5199
O ×2 at 0.2210 0.2386 0.9635
Volume 140.5 Å³ per formula unit, formation energy -2818 kJ/mol


## Polymorphs of MnFeO3 (±3 kJ/mol)

A) P1, 51.3 Å³ per formula unit, relative energy 4.2 kJ/mol; a = 8.048 Å, b = 8.054 Å, c = 8.145 Å, α = 109.3 °, β = 108.8 °, γ = 109.4 °
   Mn: 6 O at 1.87–2.27 Å
   Fe: 6 O at 1.91–2.13 Å
   O: 0 to 4 Mn at 1.87–2.27 Å, 0 to 4 Fe at 1.91–2.13 Å

B) Ibca, 51.5 Å³ per formula unit, relative energy 0.0 kJ/mol; a = 9.355 Å, b = 9.365 Å, c = 9.410 Å
   Mn: 6 O at 1.86–2.23 Å
   Fe: 6 O at 1.94–2.11 Å
   O: 2 Mn at 1.86–2.23 Å, 2 Fe at 1.94–2.11 Å


## Crystal structures (±0.05 eV/atom)

### Mn3FeO8
Space group R-3m (No. 166), 36 atoms in the conventional cell
Cell: a = 5.694 Å, c = 13.308 Å
Mn ×9; neighbours 6 O at 1.90 Å
Fe ×3; neighbours 6 O at 1.89 Å
O ×6; neighbours 3 Mn at 1.90 Å
O ×18; neighbours 1 Fe at 1.89 Å, 2 Mn at 1.90 Å
Volume 124.5 Å³ per formula unit, formation energy -1.612 eV/atom
Same arrangement of atoms: Mn3SbO8, Co3NiO8, Co3TeO8, Co3SbO8

### Ti3Au
Space group Pm-3m (No. 221), 4 atoms in the conventional cell
Cell: a = 4.053 Å
Ti ×3; neighbours 8 Ti at 2.87 Å, 4 Au at 2.87 Å
Au ×1; neighbours 12 Ti at 2.87 Å
Volume 66.6 Å³ per formula unit, formation energy -0.244 eV/atom
Same arrangement of atoms: MgAg3, Ti3Nb, Fe3Pt, LiMg3

### LiAuHg2
Space group Fmmm (No. 69), 16 atoms in the conventional cell
Cell: a = 6.530 Å, b = 6.577 Å, c = 6.646 Å
Li ×4; neighbours 8 Hg at 2.85 Å, 4 Au at 3.27–3.29 Å
Hg ×8; neighbours 4 Li at 2.85 Å, 4 Au at 2.85 Å, 4 Hg at 3.27–3.29 Å
Au ×4; neighbours 8 Hg at 2.85 Å, 4 Li at 3.27–3.29 Å
Volume 71.4 Å³ per formula unit, formation energy -0.289 eV/atom

### Na2CaSnP2SO12
Space group Cc (No. 9), 76 atoms in the conventional cell
Cell: a = 15.293 Å, b = 8.895 Å, c = 9.029 Å, β = 125.40 °
Na ×4; neighbours 8 O at 2.32–2.99 Å
Na ×4; neighbours 6 O at 2.29–2.79 Å
Ca ×4; neighbours 6 O at 2.15–2.40 Å
Sn ×4; neighbours 6 O at 1.98–2.13 Å
P ×4; neighbours 4 O at 1.49–1.58 Å
P ×4; neighbours 4 O at 1.49–1.58 Å
S ×4; neighbours 4 O at 1.43–1.50 Å
O ×4; neighbours 1 P at 1.49 Å, 1 Ca at 2.15 Å, 1 Na at 2.43 Å
O ×4; neighbours 1 S at 1.43 Å, 1 Ca at 2.25 Å
O ×4; neighbours 1 P at 1.49 Å, 1 Ca at 2.21 Å, 1 Na at 2.34 Å
O ×4; neighbours 1 P at 1.58 Å, 1 Sn at 2.04 Å, 2 Na at 2.40–2.99 Å
O ×4; neighbours 1 P at 1.56 Å, 1 Sn at 1.98 Å
O ×4; neighbours 1 S at 1.50 Å, 1 Sn at 2.13 Å
O ×4; neighbours 1 P at 1.50 Å, 1 Ca at 2.28 Å, 1 Na at 2.30 Å
O ×4; neighbours 1 P at 1.52 Å, 1 Ca at 2.27 Å, 2 Na at 2.38–2.47 Å
O ×4; neighbours 1 S at 1.46 Å, 2 Na at 2.32–2.79 Å, 1 Ca at 2.40 Å
O ×4; neighbours 1 P at 1.57 Å, 1 Sn at 2.07 Å, 2 Na at 2.48–2.51 Å
O ×4; neighbours 1 S at 1.50 Å, 1 Sn at 2.13 Å, 1 Na at 2.37 Å
O ×4; neighbours 1 P at 1.58 Å, 1 Sn at 2.04 Å, 2 Na at 2.29–2.52 Å
Volume 250.3 Å³ per formula unit, formation energy -2.378 eV/atom

### Li3FeV3O8
Space group P-1 (No. 2), 15 atoms in the conventional cell
Cell: a = 5.795 Å, b = 5.802 Å, c = 5.870 Å, α = 119.47 °, β = 90.69 °, γ = 119.27 °
Li ×1; neighbours 6 O at 2.15–2.21 Å
Li ×1; neighbours 6 O at 2.10–2.18 Å
Li ×1; neighbours 6 O at 2.10–2.17 Å
V ×1; neighbours 6 O at 1.90–2.01 Å
V ×1; neighbours 6 O at 1.98–2.05 Å
V ×1; neighbours 6 O at 1.98–2.05 Å
Fe ×1; neighbours 6 O at 1.99–2.01 Å
O ×2; neighbours 3 V at 2.00–2.05 Å, 3 Li at 2.10–2.15 Å
O ×2; neighbours 2 V at 1.98 Å, 1 Fe at 1.99 Å, 2 Li at 2.13–2.18 Å
O ×2; neighbours 1 Fe at 1.99 Å, 2 V at 1.99 Å, 2 Li at 2.16 Å
O ×2; neighbours 2 V at 1.90–2.05 Å, 1 Fe at 2.01 Å, 2 Li at 2.12–2.21 Å
Volume 141.4 Å³ per formula unit, formation energy -2.319 eV/atom

### Li2MnVP4O14
Space group P1 (No. 1), 44 atoms in the conventional cell
Cell: a = 7.799 Å, b = 9.013 Å, c = 10.199 Å, α = 67.28 °, β = 83.72 °, γ = 65.61 °
Li ×1; neighbours 5 O at 1.97–2.34 Å
Li ×1; neighbours 4 O at 1.90–2.37 Å
Li ×1; neighbours 4 O at 1.84–2.09 Å
Li ×1; neighbours 4 O at 1.90–2.09 Å
Mn ×1; neighbours 3 O at 2.02–2.16 Å
Mn ×1; neighbours 5 O at 2.03–2.31 Å
V ×1; neighbours 4 O at 1.89–2.17 Å, 1 P at 2.44 Å
V ×1; neighbours 6 O at 1.94–2.13 Å
P ×1; neighbours 4 O at 1.50–1.63 Å
P ×1; neighbours 3 O at 1.46–1.50 Å
P ×1; neighbours 2 O at 1.49–1.53 Å
P ×1; neighbours 3 O at 1.51–1.69 Å, 1 V at 2.44 Å
P ×1; neighbours 3 O at 1.53–1.81 Å
P ×1; neighbours 3 O at 1.60–1.64 Å
P ×1; neighbours 3 O at 1.52–1.69 Å
P ×1; neighbours 3 O at 1.55–1.69 Å
O ×1; neighbours 1 O at 1.20 Å, 1 Li at 2.37 Å
O ×1; neighbours 1 P at 1.52 Å, 1 Mn at 2.02 Å
O ×1; neighbours 1 O at 1.21 Å
O ×1; neighbours 1 O at 1.21 Å
O ×1; neighbours 2 P at 1.63–1.69 Å, 1 Mn at 2.15 Å
O ×1; neighbours 1 O at 1.49 Å, 1 Li at 1.95 Å, 1 Mn at 2.06 Å
O ×1; neighbours 1 P at 1.50 Å, 2 Li at 1.84–2.21 Å
O ×1; neighbours 1 P at 1.50 Å, 1 V at 1.99 Å
O ×1; neighbours 1 P at 1.52 Å, 2 Li at 1.90–1.97 Å
O ×1; neighbours 1 P at 1.46 Å, 1 Li at 1.89 Å
O ×1; neighbours 1 P at 1.60 Å, 2 V at 2.09–2.15 Å
O ×1; neighbours 1 P at 1.53 Å, 1 Mn at 2.03 Å
O ×1; neighbours 1 P at 1.55 Å, 1 V at 2.05 Å
O ×1; neighbours 2 P at 1.69–1.81 Å, 1 V at 2.17 Å, 1 Li at 2.30 Å
O ×1; neighbours 2 P at 1.64–1.69 Å, 1 Li at 2.09 Å
O ×1; neighbours 1 O at 1.21 Å
O ×1; neighbours 1 P at 1.58 Å, 1 V at 1.89 Å
O ×1; neighbours 1 O at 1.49 Å, 1 P at 1.63 Å, 1 Li at 2.08 Å
O ×1; neighbours 1 P at 1.55 Å, 1 Li at 2.00 Å, 1 Mn at 2.06 Å
O ×1; neighbours 1 P at 1.55 Å, 1 V at 1.94 Å, 1 Li at 2.34 Å
O ×1; neighbours 1 P at 1.51 Å, 1 Li at 1.90 Å, 1 Mn at 2.31 Å
O ×1; neighbours 1 P at 1.49 Å, 2 Li at 1.94–2.35 Å
O ×1; neighbours 1 P at 1.57 Å, 1 V at 2.13 Å, 1 Mn at 2.16 Å
O ×1; neighbours 1 P at 1.53 Å, 1 Li at 2.09 Å, 1 Mn at 2.10 Å
O ×1; neighbours 1 O at 1.20 Å
O ×1; neighbours 1 P at 1.67 Å, 2 V at 1.98–2.00 Å
O ×1; neighbours 1 O at 1.21 Å
O ×1; neighbours 1 P at 1.46 Å, 1 Li at 1.90 Å
Volume 300.6 Å³ per formula unit, formation energy -1.765 eV/atom


## Crystal structures (±0.03 eV per atom)

### Mn4FeO5
Space group I4/mmm (No. 139), 20 atoms in the conventional cell
Cell: a = 3.113 Å, c = 21.931 Å
Mn ×4 at 0.5000 0.5000 0.9017; neighbours 6 O at 2.16–2.22 Å
Mn ×4 at 0.0000 0.0000 0.8007; neighbours 6 O at 2.20–2.23 Å
Fe ×2 at 0.0000 0.0000 0.0000; neighbours 6 O at 2.14–2.20 Å
O ×4 at 0.5000 0.5000 0.5978; neighbours 1 Fe at 2.14 Å, 5 Mn at 2.20–2.23 Å
O ×2 at 0.0000 0.0000 0.5000; neighbours 2 Mn at 2.16 Å, 4 Fe at 2.20 Å
O ×4 at 0.5000 0.5000 0.8005; neighbours 6 Mn at 2.20–2.22 Å
Volume 106.3 Å³ per formula unit, formation energy -19.02 eV per formula unit

### Tl3Nb6SBr17
Space group P-1 (No. 2), 54 atoms in the conventional cell
Cell: a = 9.754 Å, b = 12.068 Å, c = 12.541 Å, α = 97.75 °, β = 91.70 °, γ = 93.83 °
Nb ×2 at 0.4444 0.9512 0.5899; neighbours 6 Br at 2.59–2.71 Å, 2 Nb at 2.87–2.89 Å
Nb ×2 at 0.3803 0.8933 0.2653; neighbours 1 S at 2.45 Å, 5 Br at 2.58–2.80 Å, 2 Nb at 2.87 Å
Nb ×2 at 0.4865 0.6920 0.3246; neighbours 1 S at 2.39 Å, 5 Br at 2.51–2.85 Å, 1 Nb at 2.88 Å
Nb ×2 at 0.0471 0.4041 0.0427; neighbours 6 Br at 2.60–2.69 Å, 2 Nb at 2.87 Å
Nb ×2 at 0.8724 0.2596 0.8866; neighbours 1 S at 2.44 Å, 5 Br at 2.58–2.80 Å, 2 Nb at 2.87–2.89 Å
Nb ×2 at 0.9873 0.3284 0.6940; neighbours 1 S at 2.39 Å, 5 Br at 2.51–2.84 Å, 1 Nb at 2.89 Å
Tl ×2 at 0.6195 0.3749 0.2504; neighbours 9 Br at 3.06–3.78 Å
Tl ×2 at 0.2584 0.0791 0.9956; neighbours 9 Br at 3.16–3.81 Å
Tl ×2 at 0.8901 0.7462 0.6158; neighbours 6 Br at 3.03–3.65 Å
S ×2 at 0.7490 0.2844 0.7201; neighbours 4 Nb at 2.39–2.45 Å
Br ×2 at 0.2084 0.8708 0.6613; neighbours 1 Nb at 2.66 Å, 2 Tl at 3.36–3.78 Å
Br ×2 at 0.0536 0.8010 0.9231; neighbours 2 Nb at 2.68 Å, 2 Tl at 3.57–3.78 Å
Br ×2 at 0.7205 0.6725 0.8832; neighbours 1 Nb at 2.69 Å, 2 Tl at 3.16–3.65 Å
Br ×2 at 0.4941 0.7412 0.5336; neighbours 2 Nb at 2.61 Å, 1 Tl at 3.39 Å
Br ×2 at 0.9669 0.8617 0.4004; neighbours 1 Nb at 2.51 Å, 1 Tl at 3.29 Å
Br ×2 at 0.8972 0.3800 0.5135; neighbours 1 Nb at 2.57 Å, 1 Tl at 3.03 Å
Br ×2 at 0.5355 0.9040 0.7834; neighbours 2 Nb at 2.68–2.71 Å, 2 Tl at 3.35–3.56 Å
Br ×2 at 0.7075 0.9877 0.5614; neighbours 3 Nb at 2.59–2.64 Å, 1 Tl at 3.65 Å
Br ×2 at 0.8658 0.7132 0.1374; neighbours 3 Nb at 2.58–2.69 Å, 1 Tl at 3.46 Å
Br ×2 at 0.5342 0.5974 0.1397; neighbours 1 Nb at 2.51 Å, 1 Tl at 3.33 Å
Br ×2 at 0.3595 0.1313 0.7146; neighbours 3 Nb at 2.58–2.69 Å, 1 Tl at 3.81 Å
Br ×2 at 0.8724 0.0444 0.8097; neighbours 2 Nb at 2.65–2.80 Å, 1 Tl at 3.27 Å
Br ×2 at 0.6146 0.1746 0.9438; neighbours 2 Nb at 2.64–2.80 Å, 2 Tl at 3.54–3.69 Å
Br ×2 at 0.0105 0.5463 0.7527; neighbours 2 Nb at 2.63 Å, 2 Tl at 3.39–3.67 Å
Br ×2 at 0.7877 0.4349 0.0082; neighbours 3 Nb at 2.60–2.63 Å, 1 Tl at 3.63 Å
Br ×2 at 0.2530 0.3843 0.6209; neighbours 2 Nb at 2.84 Å, 2 Tl at 3.28–3.38 Å
Br ×2 at 0.3931 0.4977 0.3697; neighbours 1 Nb at 2.60 Å, 1 Tl at 3.06 Å
Volume 729.2 Å³ per formula unit, formation energy -24.84 eV per formula unit


## Polymorphs of MnFe2O4 (±7 meV/atom)

A) Fd-3m, 76.6 Å³ per formula unit, relative energy 0 meV/atom
   Mn: 4 O at 2.02 Å
   Fe: 6 O at 2.02 Å
   O: 1 Mn at 2.02 Å, 3 Fe at 2.02 Å
B) Imma, 75.5 Å³ per formula unit, relative energy 33 meV/atom
   Mn: 6 O at 2.11–2.14 Å
   Fe: 4 to 6 O at 1.88–2.05 Å
   O: 2 to 3 Fe at 1.88–2.05 Å, 1 to 2 Mn at 2.11–2.14 Å
C) Cmcm, 69.0 Å³ per formula unit, relative energy 58 meV/atom
   Mn: 6 O at 2.12–2.26 Å
   Fe: 6 O at 1.93–2.06 Å
   O: 2 to 4 Fe at 1.93–2.06 Å, 0 to 2 Mn at 2.12–2.26 Å
D) P1, 76.0 Å³ per formula unit, relative energy 28 meV/atom
   Mn: 4 to 6 O at 1.94–2.18 Å
   Fe: 4 to 6 O at 1.88–2.11 Å
   O: 0 to 2 Mn at 1.94–2.18 Å, 2 to 4 Fe at 1.88–2.11 Å


## Crystal structures (±3 kJ/mol per atom)

### Li3Mn3FeO8
Space group P-1 (No. 2), 15 atoms in the conventional cell
Cell: a = 5.790 Å, b = 5.792 Å, c = 5.793 Å, α = 118.35 °, β = 118.12 °, γ = 92.16 °
Li ×1 at 0.5000 0.0000 0.5000; neighbours 6 O at 2.01–2.31 Å
Li ×1 at 0.5000 0.5000 0.5000; neighbours 6 O at 2.12–2.31 Å
Li ×1 at 0.5000 0.0000 0.0000; neighbours 6 O at 2.05–2.23 Å
Mn ×1 at 0.0000 0.5000 0.5000; neighbours 6 O at 1.93–2.17 Å
Mn ×1 at 0.0000 0.0000 0.5000; neighbours 6 O at 1.91–1.94 Å
Mn ×1 at 0.0000 0.5000 0.0000; neighbours 6 O at 1.91–2.20 Å
Fe ×1 at 0.0000 0.0000 0.0000; neighbours 6 O at 1.99 Å
O ×2 at 0.7698 0.2336 0.4829; neighbours 3 Mn at 1.93–2.20 Å, 3 Li at 2.05–2.24 Å
O ×2 at 0.7901 0.7587 0.0434; neighbours 2 Mn at 1.94–1.96 Å, 1 Fe at 2.00 Å, 2 Li at 2.23–2.31 Å
O ×2 at 0.7966 0.2737 0.0438; neighbours 2 Mn at 1.91–1.94 Å, 1 Fe at 2.00 Å, 2 Li at 2.13–2.31 Å
O ×2 at 0.7687 0.7879 0.5316; neighbours 2 Mn at 1.91–2.17 Å, 1 Fe at 1.99 Å, 2 Li at 2.01–2.12 Å
Volume 142.0 Å³ per formula unit, formation energy -2910 kJ/mol

### Hg3SeO6
Space group P3_1 (No. 144), 30 atoms in the conventional cell
Cell: a = 7.113 Å, c = 10.077 Å
Hg ×3 at 0.9959 0.6947 0.6619; neighbours 5 O at 2.08–2.61 Å
Hg ×3 at 0.3190 0.8123 0.9706; neighbours 6 O at 2.16–2.63 Å
Hg ×3 at 0.5006 0.1816 0.6805; neighbours 6 O at 2.12–2.69 Å
Se ×3 at 0.2206 0.0087 0.3266; neighbours 4 O at 1.63 Å
O ×3 at 0.9849 0.8972 0.4010; neighbours 1 Se at 1.63 Å, 2 Hg at 2.61 Å
O ×3 at 0.2252 0.8417 0.2157; neighbours 1 Se at 1.64 Å, 2 Hg at 2.43–2.59 Å
O ×3 at 0.3230 0.8402 0.7104; neighbours 4 Hg at 2.08–2.63 Å
O ×3 at 0.2817 0.2353 0.2492; neighbours 1 Se at 1.64 Å, 3 Hg at 2.40–2.69 Å
O ×3 at 0.4106 0.0667 0.4374; neighbours 1 Se at 1.64 Å, 2 Hg at 2.55 Å
O ×3 at 0.4922 0.1601 0.9471; neighbours 4 Hg at 2.08–2.69 Å
Volume 147.2 Å³ per formula unit, formation energy -630 kJ/mol

### MgCu4Al2O8
Space group Cm (No. 8), 30 atoms in the conventional cell
Cell: a = 9.615 Å, b = 6.301 Å, c = 5.761 Å, β = 121.80 °
Mg ×2 at 0.1101 0.0000 0.6371; neighbours 5 O at 1.92–2.18 Å
Al ×2 at 0.5131 0.0000 0.7670; neighbours 6 O at 1.83–2.15 Å
Al ×2 at 0.4816 0.0000 0.2349; neighbours 6 O at 1.82–2.07 Å
Cu ×2 at 0.8532 0.0000 0.1667; neighbours 3 O at 1.77–1.92 Å, 1 Cu at 2.38 Å
Cu ×2 at 0.0421 0.0000 0.0188; neighbours 4 O at 1.92–1.99 Å, 1 Cu at 2.38 Å
Cu ×4 at 0.2684 0.2671 0.5022; neighbours 6 O at 1.93–2.47 Å
O ×4 at 0.5026 0.7059 0.7459; neighbours 1 Al at 1.86 Å, 2 Cu at 1.92–1.93 Å, 1 Mg at 1.96 Å
O ×4 at 0.5292 0.6974 0.2769; neighbours 3 Cu at 1.92–2.01 Å, 1 Al at 1.95 Å, 1 Mg at 2.18 Å
O ×2 at 0.3434 0.0000 0.3836; neighbours 2 Al at 1.92 Å, 2 Cu at 2.08 Å
O ×2 at 0.3450 0.0000 0.8651; neighbours 2 Al at 1.82–1.97 Å, 1 Mg at 1.92 Å, 2 Cu at 2.47 Å
O ×2 at 0.6753 0.0000 0.6163; neighbours 2 Al at 2.00–2.15 Å, 2 Cu at 2.00 Å
O ×2 at 0.6596 0.0000 0.1358; neighbours 3 Cu at 1.77–2.32 Å, 2 Al at 1.83–2.07 Å
Volume 148.3 Å³ per formula unit, formation energy -2549 kJ/mol

### Cs2ReF6
Space group P-3m1 (No. 164), 9 atoms in the conventional cell
Cell: a = 6.232 Å, c = 4.908 Å
Cs ×2 at 0.3333 0.6667 0.7989; neighbours 12 F at 3.08–3.20 Å
Re ×1 at 0.0000 0.0000 0.5000; neighbours 6 F at 1.96 Å
F ×6 at 0.8480 0.1520 0.7177; neighbours 1 Re at 1.96 Å, 4 Cs at 3.08–3.20 Å
Volume 165.1 Å³ per formula unit, formation energy -2351 kJ/mol
Same arrangement of atoms: Cs2PtF6, Sr2MgH6, Rb2IrF6, Rb2NbF6


## Polymorphs of MnFe2O3 (±4 kJ/mol)

A) Imm2, 61.3 Å³ per formula unit, relative energy 0.0 kJ/mol
   Mn: 6 O at 2.18–2.22 Å
   Fe: 6 O at 2.04–2.25 Å
   O: 4 Fe at 2.08–2.25 Å, 2 Mn at 2.22 Å
   O: 4 Fe at 2.04–2.21 Å, 2 Mn at 2.18 Å
B) Cmmm, 61.3 Å³ per formula unit, relative energy 7.1 kJ/mol
   Mn: 6 O at 2.14–2.20 Å
   Fe: 6 O at 2.10–2.20 Å
   Fe: 6 O at 2.06–2.20 Å
   Fe: 6 O at 2.18–2.20 Å
   O: 4 Fe at 2.10–2.20 Å, 2 Mn at 2.19 Å
   O: 3 Fe at 2.06–2.19 Å, 3 Mn at 2.19 Å
   O: 2 Mn at 2.14 Å, 4 Fe at 2.19 Å
   O: 6 Fe at 2.10–2.20 Å